Crystal structures (computed, machine-learned potential, ±0.05 eV per atom)

### TbAu
Space group Cmcm (No. 63), 8 atoms in the conventional cell
Cell: a = 3.714 Å, b = 10.947 Å, c = 4.598 Å
Tb ×4 at 0.5000 0.6403 0.2500; neighbours 7 Au at 3.00–3.09 Å, 10 Tb at 3.71–4.60 Å
Au ×4 at 0.5000 0.9147 0.2500; neighbours 2 Au at 2.96 Å, 7 Tb at 3.00–3.09 Å
Volume 46.7 Å³ per formula unit, formation energy -1.68 eV per formula unit

### Tb2Au
Space group Pnma (No. 62), 12 atoms in the conventional cell
Cell: a = 7.028 Å, b = 4.896 Å, c = 8.927 Å
Tb ×4 at 0.3461 0.7500 0.4198; neighbours 4 Au at 2.91–3.02 Å, 10 Tb at 3.43–4.64 Å
Tb ×4 at 0.9861 0.7500 0.6796; neighbours 5 Au at 2.96–3.58 Å, 10 Tb at 3.43–4.04 Å
Au ×4 at 0.7587 0.7500 0.4000; neighbours 9 Tb at 2.91–3.58 Å
Volume 76.8 Å³ per formula unit, formation energy -1.81 eV per formula unit


Crystal structures (±1.2 kcal/mol per atom)

Tb3Au5Zn
Space group Cmcm (No. 63), 72 atoms in the conventional cell
Cell: a = 7.381 Å, b = 14.869 Å, c = 13.276 Å
Tb ×4 at 0.5000 0.0732 0.2500; neighbours 10 Au at 2.93–3.30 Å, 1 Zn at 3.07 Å, 6 Tb at 3.90–4.03 Å
Tb ×4 at 0.0000 0.1777 0.2500; neighbours 10 Au at 2.92–3.34 Å, 1 Zn at 3.15 Å, 6 Tb at 3.88–4.04 Å
Tb ×8 at 0.5000 0.3693 0.4623; neighbours 10 Au at 2.90–3.62 Å, 2 Zn at 3.12–3.16 Å, 5 Tb at 3.70–4.01 Å
Tb ×8 at 0.5000 0.1181 0.9509; neighbours 10 Au at 2.96–3.31 Å, 7 Tb at 3.70–4.04 Å
Zn ×4 at 0.5000 0.2795 0.2500; neighbours 6 Au at 2.67 Å, 1 Zn at 2.77 Å, 3 Tb at 3.07–3.12 Å
Zn ×4 at 0.5000 0.4658 0.2500; neighbours 6 Au at 2.65 Å, 1 Zn at 2.77 Å, 3 Tb at 3.15 Å
Au ×8 at 0.1913 0.3727 0.2500; neighbours 2 Zn at 2.67 Å, 5 Au at 2.82–3.11 Å, 6 Tb at 3.02–3.62 Å
Au ×16 at 0.2848 0.2169 0.3968; neighbours 1 Zn at 2.68 Å, 4 Au at 2.86–3.18 Å, 6 Tb at 2.90–3.31 Å
Au ×16 at 0.2150 0.0277 0.3944; neighbours 1 Zn at 2.65 Å, 4 Au at 2.86–3.17 Å, 6 Tb at 2.91–3.34 Å
Volume 182.1 Å³ per formula unit, formation energy -163 kcal/mol

Sb2ClF17
Space group P2_1/c (No. 14), 80 atoms in the conventional cell
Cell: a = 11.773 Å, b = 8.293 Å, c = 15.610 Å, β = 130.56 °
Sb ×4 at 0.4669 0.5251 0.1564; neighbours 6 F at 1.86–2.03 Å
Sb ×4 at 0.0814 0.5093 0.8572; neighbours 6 F at 1.86–2.04 Å
Cl ×2 at 0.5000 0.5000 0.5000; neighbours 6 F at 1.55 Å
Cl ×2 at 0.0000 0.5000 0.5000; neighbours 6 F at 1.55 Å
F ×4 at 0.0712 0.2968 0.8905; neighbours 1 Sb at 1.86 Å
F ×4 at 0.8783 0.5332 0.7364; neighbours 1 Sb at 1.86 Å
F ×4 at 0.3047 0.4815 0.9891; neighbours 2 Sb at 2.03 Å
F ×4 at 0.1343 0.7174 0.8500; neighbours 1 Sb at 1.86 Å
F ×4 at 0.1245 0.4373 0.7683; neighbours 1 Sb at 1.86 Å
F ×4 at 0.6163 0.5606 0.3103; neighbours 1 Sb at 1.86 Å
F ×4 at 0.0672 0.5821 0.9624; neighbours 1 Sb at 1.86 Å
F ×4 at 0.3846 0.6376 0.4549; neighbours 1 Cl at 1.55 Å
F ×4 at 0.5581 0.5289 0.6208; neighbours 1 Cl at 1.55 Å
F ×4 at 0.6163 0.6225 0.5221; neighbours 1 Cl at 1.55 Å
F ×4 at 0.0942 0.5203 0.4634; neighbours 1 Cl at 1.55 Å
F ×4 at 0.1124 0.6084 0.6040; neighbours 1 Cl at 1.55 Å
F ×4 at 0.9073 0.6509 0.4302; neighbours 1 Cl at 1.55 Å
F ×4 at 0.3670 0.7184 0.1279; neighbours 1 Sb at 1.86 Å
F ×4 at 0.5463 0.3297 0.1579; neighbours 1 Sb at 1.86 Å
F ×4 at 0.3439 0.4187 0.1735; neighbours 1 Sb at 1.86 Å
F ×4 at 0.5676 0.6281 0.1168; neighbours 1 Sb at 1.86 Å
Volume 289.5 Å³ per formula unit, formation energy -740 kcal/mol


Polymorphs of Tb5Au2Bi (±5 kJ/mol)

A) C2/c, 221.2 Å³ per formula unit, energy above the lowest 201.1 kJ/mol
   Tb: 2 Au at 3.00–3.07 Å, 2 Bi at 3.16–3.33 Å, 10 Tb at 3.22–4.51 Å
   Tb: 3 Au at 3.00–3.68 Å, 2 Bi at 3.17–3.24 Å, 11 Tb at 3.46–4.82 Å
   Tb: 4 Au at 2.90 Å, 10 Tb at 3.22–4.82 Å
   Bi: 8 Tb at 3.16–3.33 Å
   Au: 1 Au at 2.86 Å, 7 Tb at 2.90–3.68 Å

B) I4/mcm, 210.9 Å³ per formula unit, energy above the lowest 0.0 kJ/mol
   Tb: 4 Au at 3.09 Å, 2 Bi at 3.33 Å, 8 Tb at 3.55 Å
   Tb: 3 Au at 3.01 Å, 2 Bi at 3.33 Å, 11 Tb at 3.52–4.25 Å
   Bi: 10 Tb at 3.33 Å
   Au: 8 Tb at 3.01–3.09 Å, 1 Au at 3.07 Å